## QH2O2 in P-3m1 (No. 164): Q = Mn, Fe, Co and Zn (calculated, machine-learned potential, ±0.05 eV per atom)

MnH2O2: a 3.314 Å; c 4.641 Å; volume per formula unit 44.1 Å³; Q–O distance 2.19 Å; energy of formation -7.61 eV per formula unit. FeH2O2: a 3.251 Å; c 4.506 Å; volume per formula unit 41.2 Å³; Q–O distance 2.13 Å; energy of formation -6.25 eV per formula unit. CoH2O2: a 3.174 Å; c 4.555 Å; volume per formula unit 39.8 Å³; Q–O distance 2.10 Å; energy of formation -5.91 eV per formula unit. ZnH2O2: a 3.178 Å; c 4.573 Å; volume per formula unit 40.0 Å³; Q–O distance 2.10 Å; energy of formation -6.89 eV per formula unit.

---

## Crystal structures of H3PO3 (±5 kJ/mol)

1) Pna2_1, 78.5 Å³ per formula unit, relative energy 93.3 kJ/mol
   P: 3 O at 1.60–1.62 Å
   H: 1 O at 0.97 Å
   O: 1 H at 0.97 Å, 1 P at 1.60–1.62 Å

2) Pna2_1, 73.4 Å³ per formula unit, relative energy 89.1 kJ/mol
   P: 3 O at 1.61–1.64 Å
   H: 1 O at 0.97 Å
   O: 1 H at 0.97 Å, 1 P at 1.61–1.64 Å

3) Pna2_1, 71.8 Å³ per formula unit, relative energy 0.0 kJ/mol
   P: 1 H at 1.38 Å, 3 O at 1.49–1.55 Å
   H: 0 to 1 O at 0.99 Å, 0 to 1 P at 1.38 Å
   O: 1 P at 1.49–1.55 Å, 0 to 1 H at 0.99 Å

4) Pna2_1, 78.8 Å³ per formula unit, relative energy 95.1 kJ/mol
   P: 3 O at 1.60–1.65 Å
   H: 1 O at 0.98 Å
   O: 1 H at 0.98 Å, 1 P at 1.60–1.65 Å

---

## Crystal structures of MgHPO9 (±8 kJ/mol)

a) P1, 179.8 Å³ per formula unit, relative energy 318.4 kJ/mol; a = 4.227 Å, b = 6.773 Å, c = 7.124 Å, α = 62.1 °, β = 86.5 °, γ = 89.6 °
   Mg: 5 O at 1.98–2.43 Å
   P: 1 H at 1.39 Å, 3 O at 1.50–1.59 Å
   H: 1 P at 1.39 Å
   O: 0 to 1 P at 1.50–1.59 Å, 0 to 1 Mg at 1.98–2.43 Å, 0 to 1 O at 1.20–1.32 Å
b) P1, 197.8 Å³ per formula unit, relative energy 0.0 kJ/mol; a = 5.686 Å, b = 5.747 Å, c = 7.377 Å, α = 73.8 °, β = 73.0 °, γ = 60.4 °
   Mg: 4 O at 1.86–2.54 Å
   P: 1 H at 1.40 Å, 3 O at 1.51 Å
   H: 1 P at 1.40 Å
   O: 0 to 1 P at 1.51 Å, 0 to 1 Mg at 1.86–2.54 Å, 0 to 1 O at 1.20 Å

---

## Relaxed crystal structures (±0.05 eV/atom)

H3P4Te2O16
Space group P1 (No. 1), 25 atoms in the conventional cell
Cell: a = 4.852 Å, b = 7.323 Å, c = 8.186 Å, α = 91.30 °, β = 90.12 °, γ = 101.90 °
Te ×1 at 0.9920 0.4753 0.0056; neighbours 6 O at 1.99–2.05 Å
Te ×1 at 0.5191 0.0173 0.4827; neighbours 5 O at 1.91–2.23 Å
P ×1 at 0.0911 0.2914 0.6314; neighbours 4 O at 1.52–1.55 Å
P ×1 at 0.3707 0.1933 0.1322; neighbours 4 O at 1.47–1.58 Å
P ×1 at 0.5695 0.7393 0.8678; neighbours 4 O at 1.49–1.57 Å
P ×1 at 0.9354 0.7575 0.3383; neighbours 4 O at 1.52–1.54 Å
H ×1 at 0.9212 0.9567 0.9747; neighbours 1 O at 1.00 Å
H ×1 at 0.3377 0.5737 0.6108; neighbours 1 O at 1.02 Å
H ×1 at 0.7811 0.5220 0.5012; neighbours 1 O at 0.98 Å
O ×1 at 0.2554 0.8134 0.3626; neighbours 1 P at 1.53 Å, 1 Te at 1.99 Å
O ×1 at 0.1193 0.3206 0.8190; neighbours 1 P at 1.55 Å, 1 Te at 2.05 Å
O ×1 at 0.1733 0.3362 0.1656; neighbours 1 P at 1.58 Å, 1 Te at 1.99 Å
O ×1 at 0.2893 0.4509 0.5461; neighbours 1 H at 1.02 Å, 1 P at 1.53 Å
O ×1 at 0.3699 0.6573 0.0096; neighbours 1 P at 1.56 Å, 1 Te at 2.03 Å
O ×1 at 0.4044 0.7478 0.7150; neighbours 1 P at 1.49 Å
O ×1 at 0.2184 0.0150 0.0608; neighbours 1 P at 1.47 Å
O ×1 at 0.1754 0.1058 0.5849; neighbours 1 P at 1.54 Å, 1 Te at 2.08 Å
O ×1 at 0.8081 0.9284 0.3196; neighbours 1 P at 1.52 Å, 1 Te at 2.13 Å
O ×1 at 0.7340 0.9352 0.9172; neighbours 1 H at 1.00 Å, 1 P at 1.54 Å
O ×1 at 0.4947 0.1832 0.3091; neighbours 1 P at 1.58 Å, 1 Te at 1.91 Å
O ×1 at 0.6221 0.2887 0.0272; neighbours 1 P at 1.55 Å, 1 Te at 2.03 Å
O ×1 at 0.8019 0.6574 0.4918; neighbours 1 H at 0.98 Å, 1 P at 1.54 Å
O ×1 at 0.7862 0.6092 0.8422; neighbours 1 P at 1.57 Å, 1 Te at 2.05 Å
O ×1 at 0.8685 0.6219 0.1921; neighbours 1 P at 1.53 Å, 1 Te at 2.01 Å
O ×1 at 0.7904 0.2845 0.5730; neighbours 1 P at 1.52 Å, 1 Te at 2.23 Å
Volume 284.5 Å³ per formula unit, formation energy -1.764 eV/atom

TiHPO5
Space group P1 (No. 1), 16 atoms in the conventional cell
Cell: a = 4.973 Å, b = 5.159 Å, c = 8.046 Å, α = 104.16 °, β = 94.25 °, γ = 104.44 °
Ti ×1 at 0.3954 0.7767 0.7301; neighbours 6 O at 1.91–2.03 Å
Ti ×1 at 0.9829 0.0011 0.0853; neighbours 6 O at 1.85–1.98 Å
P ×1 at 0.2348 0.6258 0.3133; neighbours 1 H at 1.39 Å, 3 O at 1.52 Å
P ×1 at 0.7741 0.3230 0.6443; neighbours 1 H at 1.38 Å, 3 O at 1.52 Å
H ×1 at 0.5003 0.6510 0.2654; neighbours 1 P at 1.39 Å
H ×1 at 0.7450 0.1597 0.4760; neighbours 1 P at 1.38 Å
O ×1 at 0.1414 0.9430 0.8652; neighbours 1 O at 1.45 Å, 2 Ti at 1.95–1.98 Å
O ×1 at 0.2662 0.7971 0.5008; neighbours 1 P at 1.52 Å, 1 Ti at 1.94 Å
O ×1 at 0.6219 0.5441 0.6366; neighbours 1 P at 1.53 Å, 1 Ti at 1.91 Å
O ×1 at 0.6115 0.7815 0.9549; neighbours 1 O at 1.47 Å, 2 Ti at 1.97–2.03 Å
O ×1 at 0.0699 0.7422 0.1959; neighbours 1 P at 1.53 Å, 1 Ti at 1.89 Å
O ×1 at 0.6479 0.1376 0.7559; neighbours 1 P at 1.52 Å, 1 Ti at 1.92 Å
O ×1 at 0.2109 0.2264 0.9737; neighbours 1 O at 1.45 Å, 1 Ti at 1.86 Å
O ×1 at 0.0943 0.3200 0.2924; neighbours 1 P at 1.52 Å, 1 Ti at 1.96 Å
O ×1 at 0.0859 0.4564 0.7066; neighbours 1 P at 1.52 Å, 1 Ti at 1.92 Å
O ×1 at 0.6176 0.0145 0.1037; neighbours 1 O at 1.47 Å, 1 Ti at 1.85 Å
Volume 95.9 Å³ per formula unit, formation energy -1.973 eV/atom

TiH2P2O9
Space group P2_1 (No. 4), 56 atoms in the conventional cell
Cell: a = 5.136 Å, b = 6.354 Å, c = 20.270 Å, β = 94.58 °
Ti ×2 at 0.2161 0.7460 0.9287; neighbours 6 O at 1.87–1.97 Å
Ti ×2 at 0.2161 0.8249 0.4276; neighbours 6 O at 1.88–1.98 Å
P ×2 at 0.2586 0.2480 0.9644; neighbours 4 O at 1.52 Å
P ×2 at 0.2937 0.1622 0.1700; neighbours 4 O at 1.50–1.59 Å
P ×2 at 0.7410 0.8271 0.5347; neighbours 4 O at 1.52 Å
P ×2 at 0.2956 0.2179 0.6642; neighbours 4 O at 1.50–1.59 Å
H ×2 at 0.9884 0.8564 0.7213; neighbours 1 O at 0.98 Å
H ×2 at 0.8846 0.6928 0.6670; neighbours 1 O at 0.99 Å
H ×2 at 0.0636 0.7509 0.2151; neighbours 1 O at 0.98 Å
H ×2 at 0.8850 0.5871 0.1767; neighbours 1 O at 0.98 Å
O ×2 at 0.2138 0.4445 0.9221; neighbours 1 P at 1.52 Å, 1 Ti at 1.92 Å
O ×2 at 0.5393 0.2486 0.9966; neighbours 1 P at 1.53 Å, 1 Ti at 1.89 Å
O ×2 at 0.2145 0.0555 0.9200; neighbours 1 P at 1.52 Å, 1 Ti at 1.97 Å
O ×2 at 0.0681 0.2451 0.0187; neighbours 1 P at 1.53 Å, 1 Ti at 1.87 Å
O ×2 at 0.4999 0.2519 0.1298; neighbours 1 P at 1.50 Å, 1 Ti at 1.95 Å
O ×2 at 0.0278 0.2534 0.1511; neighbours 1 P at 1.50 Å, 1 Ti at 1.97 Å
O ×2 at 0.6104 0.6988 0.7544; neighbours 1 P at 1.59 Å
O ×2 at 0.7069 0.4221 0.8224; neighbours 1 P at 1.53 Å
O ×2 at 0.7826 0.0238 0.5770; neighbours 1 P at 1.52 Å, 1 Ti at 1.92 Å
O ×2 at 0.5387 0.3258 0.4979; neighbours 1 P at 1.53 Å, 1 Ti at 1.89 Å
O ×2 at 0.2124 0.1354 0.4204; neighbours 1 P at 1.53 Å, 1 Ti at 1.98 Å
O ×2 at 0.0688 0.3246 0.5195; neighbours 1 P at 1.53 Å, 1 Ti at 1.88 Å
O ×2 at 0.5065 0.3370 0.6328; neighbours 1 P at 1.50 Å, 1 Ti at 1.95 Å
O ×2 at 0.0311 0.3188 0.6518; neighbours 1 P at 1.50 Å, 1 Ti at 1.97 Å
O ×2 at 0.7017 0.4777 0.3458; neighbours 1 P at 1.54 Å
O ×2 at 0.3835 0.1967 0.7409; neighbours 1 P at 1.59 Å
O ×2 at 0.9629 0.7062 0.7128; neighbours 2 H at 0.98 Å
O ×2 at 0.9704 0.6176 0.2206; neighbours 2 H at 0.98 Å
Volume 164.9 Å³ per formula unit, formation energy -1.963 eV/atom

TiH2P2O8
Space group P2_1/c (No. 14), 52 atoms in the conventional cell
Cell: a = 5.139 Å, b = 6.292 Å, c = 18.490 Å, β = 90.66 °
Ti ×4 at 0.7606 0.7680 0.1694; neighbours 6 O at 1.87–1.99 Å
P ×4 at 0.2366 0.6752 0.0618; neighbours 4 O at 1.49–1.58 Å
P ×4 at 0.7263 0.2656 0.2144; neighbours 4 O at 1.52 Å
H ×4 at 0.6201 0.6480 0.9427; neighbours 1 O at 0.98 Å
H ×4 at 0.1581 0.6987 0.9461; neighbours 1 O at 0.97 Å
O ×4 at 0.7577 0.0707 0.1663; neighbours 1 P at 1.53 Å, 1 Ti at 1.91 Å
O ×4 at 0.4572 0.2358 0.7489; neighbours 1 P at 1.53 Å, 1 Ti at 1.89 Å
O ×4 at 0.7548 0.0409 0.6660; neighbours 1 P at 1.52 Å, 1 Ti at 1.94 Å
O ×4 at 0.9335 0.2643 0.2744; neighbours 1 P at 1.53 Å, 1 Ti at 1.87 Å
O ×4 at 0.0278 0.2414 0.9200; neighbours 1 P at 1.50 Å, 1 Ti at 1.99 Å
O ×4 at 0.5396 0.2666 0.3965; neighbours 1 P at 1.49 Å, 1 Ti at 1.95 Å
O ×4 at 0.2199 0.0733 0.5699; neighbours 1 H at 0.98 Å, 1 P at 1.57 Å
O ×4 at 0.6998 0.2242 0.5197; neighbours 1 H at 0.97 Å, 1 P at 1.58 Å
Volume 149.5 Å³ per formula unit, formation energy -2.380 eV/atom

Ti2H4P2O11
Space group P-1 (No. 2), 38 atoms in the conventional cell
Cell: a = 5.123 Å, b = 8.692 Å, c = 9.730 Å, α = 72.99 °, β = 85.60 °, γ = 85.50 °
Ti ×2 at 0.7373 0.7333 0.3403; neighbours 6 O at 1.88–1.97 Å
Ti ×2 at 0.0518 0.8720 0.8058; neighbours 6 O at 1.74–2.23 Å
P ×2 at 0.2215 0.6723 0.5694; neighbours 4 O at 1.52 Å
P ×2 at 0.2538 0.8196 0.1202; neighbours 4 O at 1.52–1.54 Å
H ×2 at 0.8559 0.6380 0.0380; neighbours 1 O at 0.97 Å
H ×2 at 0.6252 0.7039 0.9415; neighbours 1 O at 0.97 Å
H ×2 at 0.4186 0.0477 0.3272; neighbours 1 O at 0.97 Å
H ×2 at 0.7629 0.8353 0.5990; neighbours 1 O at 0.97 Å
O ×2 at 0.9571 0.7179 0.5012; neighbours 1 P at 1.53 Å, 1 Ti at 1.97 Å
O ×2 at 0.7162 0.5085 0.3949; neighbours 1 P at 1.52 Å, 1 Ti at 1.88 Å
O ×2 at 0.5181 0.7599 0.1832; neighbours 1 P at 1.52 Å, 1 Ti at 1.91 Å
O ×2 at 0.4387 0.7614 0.4676; neighbours 1 P at 1.53 Å, 1 Ti at 1.94 Å
O ×2 at 0.0379 0.7183 0.2126; neighbours 1 P at 1.53 Å, 1 Ti at 1.92 Å
O ×2 at 0.7654 0.9655 0.2893; neighbours 2 Ti at 1.74–1.95 Å
O ×2 at 0.2048 0.7216 0.7086; neighbours 1 P at 1.53 Å, 1 Ti at 1.92 Å
O ×2 at 0.2691 0.7953 0.9694; neighbours 1 P at 1.54 Å, 1 Ti at 1.94 Å
O ×2 at 0.8039 0.0022 0.8907; neighbours 1 P at 1.53 Å, 1 Ti at 1.93 Å
O ×2 at 0.8112 0.6723 0.9384; neighbours 2 H at 0.97 Å, 1 Ti at 2.23 Å
O ×2 at 0.7518 0.8953 0.6699; neighbours 2 H at 0.97 Å, 1 Ti at 2.06 Å
Volume 206.2 Å³ per formula unit, formation energy -2.342 eV/atom

TiHPO5
Space group P-1 (No. 2), 16 atoms in the conventional cell
Cell: a = 5.073 Å, b = 5.099 Å, c = 7.274 Å, α = 108.22 °, β = 109.76 °, γ = 92.79 °
Ti ×1 at 0.0000 0.5000 0.5000; neighbours 6 O at 1.89–1.98 Å
Ti ×1 at 0.0000 0.0000 0.0000; neighbours 6 O at 1.89–1.99 Å
P ×2 at 0.3840 0.6271 0.2466; neighbours 4 O at 1.52–1.54 Å
H ×2 at 0.8129 0.9977 0.2751; neighbours 1 O at 0.98 Å
O ×2 at 0.0877 0.8492 0.7434; neighbours 1 H at 0.98 Å, 2 Ti at 1.98 Å
O ×2 at 0.2670 0.6609 0.4206; neighbours 1 P at 1.54 Å, 1 Ti at 1.89 Å
O ×2 at 0.2924 0.3391 0.6652; neighbours 1 P at 1.53 Å, 1 Ti at 1.96 Å
O ×2 at 0.3103 0.8523 0.1518; neighbours 1 P at 1.52 Å, 1 Ti at 1.93 Å
O ×2 at 0.2517 0.3360 0.0810; neighbours 1 P at 1.53 Å, 1 Ti at 1.89 Å
Volume 82.8 Å³ per formula unit, formation energy -2.564 eV/atom

---

## Crystal structures of Mg3H44P2O30 (±12 kcal/mol)

1) P-1, 648.9 Å³ per formula unit, relative energy 0.2 kcal/mol; a = 6.790 Å, b = 6.900 Å, c = 15.794 Å, α = 85.9 °, β = 85.1 °, γ = 61.7 °
   Mg: 6 O at 2.03–2.12 Å
   P: 4 O at 1.54 Å
   H: 1 O at 0.97–1.00 Å
   O: 0 to 1 P at 1.54 Å, 0 to 2 H at 0.97–1.00 Å, 0 to 1 Mg at 2.03–2.12 Å
2) P-1, 651.5 Å³ per formula unit, relative energy 0.0 kcal/mol; a = 6.868 Å, b = 6.928 Å, c = 15.974 Å, α = 89.2 °, β = 81.3 °, γ = 60.4 °
   Mg: 6 O at 2.03–2.13 Å
   P: 4 O at 1.53 Å
   H: 1 O at 0.97–1.00 Å
   O: 0 to 1 P at 1.53 Å, 0 to 2 H at 0.97–1.00 Å, 0 to 1 Mg at 2.03–2.13 Å

---

## Relaxed crystal structure (±5 kJ/mol per atom)

LiH2PO2
Space group C2/m (No. 12), 24 atoms in the conventional cell
Cell: a = 9.367 Å, b = 5.261 Å, c = 6.471 Å, β = 109.62 °
Li ×4 at 0.5000 0.2498 0.0000; neighbours 4 O at 1.92 Å
P ×4 at 0.1866 0.0000 0.7228; neighbours 2 H at 1.40 Å, 2 O at 1.50 Å
H ×8 at 0.1505 0.2094 0.5804; neighbours 1 P at 1.40 Å
O ×4 at 0.0812 0.0000 0.8541; neighbours 1 P at 1.50 Å, 2 Li at 1.92 Å
O ×4 at 0.3546 0.0000 0.8422; neighbours 1 P at 1.50 Å, 2 Li at 1.92 Å
Volume 75.1 Å³ per formula unit, formation energy -895 kJ/mol

---

## Crystal structures of MgH16P2O10 (±7 meV/atom)

a) P4_2/nmc, 268.9 Å³ per formula unit, relative energy 0 meV/atom
   Mg: 6 O at 2.04–2.06 Å
   P: 2 H at 1.40 Å, 2 O at 1.52 Å
   H: 0 to 1 O at 0.97 Å, 0 to 1 P at 1.40 Å
   O: 0 to 2 H at 0.97 Å, 0 to 1 Mg at 2.04–2.06 Å, 0 to 1 P at 1.52 Å
b) I4_1/acd, 269.0 Å³ per formula unit, relative energy 0 meV/atom
   Mg: 6 O at 2.05 Å
   P: 2 H at 1.40 Å, 2 O at 1.52 Å
   H: 0 to 1 P at 1.40 Å, 0 to 1 O at 0.98 Å
   O: 0 to 1 P at 1.52 Å, 0 to 2 H at 0.98 Å, 0 to 1 Mg at 2.05 Å